## Reactions of solids, 0 K (calculated)

RbF + 3 EuF3 ⟶ RbEu3F10
Formation energies (eV): RbF −5.7789; EuF3 −16.6730; RbEu3F10 −56.1526.
ΔE = 1×(−56.1526) − 1×(−5.7789) − 3×(−16.6730) ≈ −0.35 ± 0.1 eV

TlCl + PbCl2 ⟶ TlPbCl3
Formation energies (eV): TlCl −2.10; PbCl2 −3.72; TlPbCl3 −5.81.
ΔE = 1×(−5.81) − 1×(−2.10) − 1×(−3.72) = 0.01 ± 0.04 eV

Rb2O + Na2O ⟶ 2 RbNaO
Formation energies (eV): Rb2O −3.36; Na2O −4.29; RbNaO −3.85.
ΔE = 2×(−3.85) − 1×(−3.36) − 1×(−4.29) = −0.05 ± 0.1 eV

CdBr2 + 2 AlBr3 ⟶ CdAl2Br8
Formation energies (eV): CdBr2 −3.164; AlBr3 −5.154; CdAl2Br8 −13.705.
ΔE = 1×(−13.705) − 1×(−3.164) − 2×(−5.154) ≈ −0.23 ± 0.08 eV